Crystal structures (calculated, from a machine-learned potential, ±1.2 kcal/mol per atom)

TcCl3
Space group C2/m (No. 12), 16 atoms in the conventional cell
Cell: a = 6.007 Å, b = 9.559 Å, c = 6.189 Å, β = 108.28 °
Tc ×4 at 0.0000 0.8574 0.0000
Cl ×4 at 0.7514 0.5000 0.2700
Cl ×8 at 0.2366 0.3310 0.2210
Volume 84.4 Å³ per formula unit, formation energy -74 kcal/mol

CeSe2
Space group Fm-3m (No. 225), 12 atoms in the conventional cell
Cell: a = 6.822 Å
Ce ×4 at 0.5000 0.5000 0.0000
Se ×8 at 0.7500 0.7500 0.7500
Volume 79.4 Å³ per formula unit, formation energy -118 kcal/mol

ErReB4
Space group Pbam (No. 55), 24 atoms in the conventional cell
Cell: a = 5.932 Å, b = 11.459 Å, c = 3.563 Å
Er ×4 at 0.3730 0.1502 0.5000
Re ×4 at 0.3663 0.4129 0.5000
B ×4 at 0.0232 0.1929 0.0000
B ×4 at 0.1145 0.0479 0.0000
B ×4 at 0.1351 0.4689 0.0000
B ×4 at 0.2117 0.3146 0.0000
Volume 60.5 Å³ per formula unit, formation energy -88 kcal/mol

TlZnP3O9
Space group Pbcm (No. 57), 56 atoms in the conventional cell
Cell: a = 5.090 Å, b = 11.856 Å, c = 12.993 Å
Tl ×4 at 0.0514 0.1291 0.7500
Zn ×4 at 0.0000 0.0000 0.5000
P ×8 at 0.5127 0.9164 0.6352
P ×4 at 0.2543 0.7500 0.5000
O ×8 at 0.5452 0.2976 0.9171
O ×8 at 0.7991 0.9385 0.8703
O ×8 at 0.3278 0.0050 0.9017
O ×8 at 0.1053 0.6567 0.5486
O ×4 at 0.5658 0.3827 0.7500
Volume 196.0 Å³ per formula unit, formation energy -729 kcal/mol

Li4NpO5
Space group I4/m (No. 87), 20 atoms in the conventional cell
Cell: a = 6.632 Å, c = 4.405 Å
Li ×8 at 0.5837 0.8116 0.0000
Np ×2 at 0.0000 0.0000 0.0000
O ×2 at 0.0000 0.0000 0.5000
O ×8 at 0.7129 0.0872 0.0000
Volume 96.9 Å³ per formula unit, formation energy -608 kcal/mol

NaZn2Ge2PS5O24
Space group P1 (No. 1), 105 atoms in the conventional cell
Cell: a = 7.961 Å, b = 7.970 Å, c = 22.839 Å, α = 89.82 °, β = 89.75 °, γ = 60.14 °
Na: neighbours 6 to 7 O at 2.38–3.00 Å
Zn: neighbours 6 O at 1.92–2.28 Å
Ge: neighbours 6 O at 1.77–1.94 Å
P: neighbours 4 O at 1.48–1.59 Å
S: neighbours 4 O at 1.42–1.53 Å
O: neighbours 0 to 1 P at 1.48–1.59 Å, 0 to 1 Ge at 1.77–1.94 Å, 0 to 1 S at 1.42–1.53 Å, 0 to 1 Zn at 1.92–2.28 Å, 0 to 1 Na at 2.38–3.00 Å
Volume 418.9 Å³ per formula unit, formation energy -1417 kcal/mol